# Relaxed crystal structures (computed, from a machine-learned potential, ±0.03 eV/atom)

### Mg6ZnSnO8
Space group Pmm2 (No. 25), 16 atoms in the conventional cell
Cell: a = 4.162 Å, b = 8.253 Å, c = 4.968 Å
Mg ×1 at 0.5000 0.5000 0.9726; neighbours 5 O at 2.10–2.12 Å
Mg ×1 at 0.0000 0.5000 0.4671; neighbours 5 O at 1.97–2.12 Å
Mg ×2 at 0.5000 0.2591 0.4738; neighbours 5 O at 2.02–2.18 Å
Mg ×2 at 0.0000 0.2489 0.9670; neighbours 5 O at 2.06–2.13 Å
Zn ×1 at 0.5000 0.0000 0.9681; neighbours 5 O at 2.03–2.13 Å
Sn ×1 at 0.0000 0.0000 0.4601; neighbours 6 O at 2.08–2.89 Å
O ×2 at 0.5000 0.2499 0.0545; neighbours 4 Mg at 2.08–2.13 Å, 1 Zn at 2.11 Å
O ×2 at 0.0000 0.2674 0.5541; neighbours 4 Mg at 1.97–2.12 Å, 1 Sn at 2.26 Å
O ×1 at 0.5000 0.0000 0.5605; neighbours 1 Zn at 2.03 Å, 2 Sn at 2.14 Å, 2 Mg at 2.18 Å
O ×1 at 0.5000 0.5000 0.5456; neighbours 5 Mg at 2.02–2.12 Å
O ×1 at 0.0000 0.0000 0.8794; neighbours 2 Sn at 2.08–2.89 Å, 2 Mg at 2.10 Å, 2 Zn at 2.13 Å
O ×1 at 0.0000 0.5000 0.0473; neighbours 5 Mg at 2.09–2.11 Å
Volume 170.7 Å³ per formula unit, formation energy -2.523 eV/atom

---

### Mg14ZnSnO16
Space group P1 (No. 1), 32 atoms in the conventional cell
Cell: a = 4.334 Å, b = 8.468 Å, c = 8.505 Å, α = 90.00 °, β = 89.93 °, γ = 89.90 °
Mg ×1 at 0.0053 0.0000 0.5000; neighbours 6 O at 2.06–2.17 Å
Mg ×1 at 0.0021 0.4999 0.5004; neighbours 6 O at 1.96–2.19 Å
Mg ×1 at 0.4940 0.2425 0.9998; neighbours 6 O at 2.05–2.23 Å
Mg ×1 at 0.4966 0.7580 0.9998; neighbours 6 O at 2.05–2.24 Å
Mg ×1 at 0.5049 0.2489 0.5001; neighbours 6 O at 2.11–2.17 Å
Mg ×1 at 0.5055 0.7508 0.5001; neighbours 6 O at 2.11–2.17 Å
Mg ×1 at 0.5055 0.0001 0.2509; neighbours 6 O at 2.12–2.17 Å
Mg ×1 at 0.4959 0.4996 0.2575; neighbours 6 O at 2.07–2.24 Å
Mg ×1 at 0.5051 0.0001 0.7489; neighbours 6 O at 2.11–2.17 Å
Mg ×1 at 0.4944 0.4996 0.7429; neighbours 6 O at 2.06–2.23 Å
Mg ×1 at 0.0042 0.2454 0.2554; neighbours 6 O at 2.08–2.18 Å
Mg ×1 at 0.0051 0.7548 0.2552; neighbours 6 O at 2.08–2.18 Å
Mg ×1 at 0.0036 0.2453 0.7448; neighbours 6 O at 2.08–2.18 Å
Mg ×1 at 0.0045 0.7549 0.7450; neighbours 6 O at 2.08–2.18 Å
Zn ×1 at 0.0017 0.0008 1.0000; neighbours 6 O at 1.96–2.20 Å
Sn ×1 at 0.9558 0.5012 0.0007; neighbours 6 O at 1.96–2.37 Å
O ×1 at 0.0056 0.0001 0.2582; neighbours 5 Mg at 2.06–2.17 Å, 1 Zn at 2.20 Å
O ×1 at 0.0129 0.4997 0.2695; neighbours 5 Mg at 1.96–2.24 Å, 1 Sn at 2.30 Å
O ×1 at 0.0051 0.0001 0.7417; neighbours 5 Mg at 2.06–2.17 Å, 1 Zn at 2.20 Å
O ×1 at 0.0090 0.4997 0.7318; neighbours 5 Mg at 1.97–2.23 Å, 1 Sn at 2.30 Å
O ×1 at 0.5059 0.2501 0.2495; neighbours 6 Mg at 2.11–2.18 Å
O ×1 at 0.5067 0.7495 0.2490; neighbours 6 Mg at 2.12–2.18 Å
O ×1 at 0.5052 0.2498 0.7502; neighbours 6 Mg at 2.11–2.18 Å
O ×1 at 0.5061 0.7498 0.7508; neighbours 6 Mg at 2.12–2.18 Å
O ×1 at 0.5075 0.0004 0.0000; neighbours 4 Mg at 2.05–2.14 Å, 2 Zn at 2.14–2.19 Å
O ×1 at 0.4089 0.4969 0.9980; neighbours 2 Sn at 1.96–2.37 Å, 4 Mg at 2.18–2.24 Å
O ×1 at 0.5052 0.9997 0.4998; neighbours 6 Mg at 2.11–2.17 Å
O ×1 at 0.5067 0.5000 0.5003; neighbours 6 Mg at 2.06–2.19 Å
O ×1 at 0.0073 0.2331 0.9998; neighbours 1 Zn at 1.97 Å, 4 Mg at 2.11–2.23 Å, 1 Sn at 2.28 Å
O ×1 at 0.0134 0.7691 0.9998; neighbours 1 Zn at 1.96 Å, 4 Mg at 2.10–2.24 Å, 1 Sn at 2.28 Å
O ×1 at 0.0048 0.2474 0.5001; neighbours 6 Mg at 2.08–2.17 Å
O ×1 at 0.0054 0.7525 0.5001; neighbours 6 Mg at 2.08–2.17 Å
Volume 312.2 Å³ per formula unit, formation energy -2.811 eV/atom

---

### SrMg3O4
Space group P3m1 (No. 156), 8 atoms in the conventional cell
Cell: a = 3.096 Å, c = 10.453 Å
Sr ×1 at 0.6667 0.3333 0.0030; neighbours 6 O at 2.41–2.44 Å
Mg ×1 at 0.6667 0.3333 0.7268; neighbours 6 O at 2.15–2.16 Å
Mg ×1 at 0.3333 0.6667 0.4992; neighbours 6 O at 2.15 Å
Mg ×1 at 0.0000 0.0000 0.2715; neighbours 6 O at 2.14 Å
O ×1 at 0.3333 0.6667 0.8435; neighbours 3 Mg at 2.16 Å, 3 Sr at 2.44 Å
O ×1 at 0.0000 0.0000 0.6128; neighbours 6 Mg at 2.15 Å
O ×1 at 0.6667 0.3333 0.3850; neighbours 6 Mg at 2.15 Å
O ×1 at 0.3333 0.6667 0.1583; neighbours 3 Mg at 2.14 Å, 3 Sr at 2.41 Å
Volume 86.8 Å³ per formula unit, formation energy -2.916 eV/atom

---

### SrMgO2
Space group R-3m (No. 166), 12 atoms in the conventional cell
Cell: a = 3.303 Å, c = 16.374 Å
Sr ×3 at 0.6667 0.3333 0.8333; neighbours 6 O at 2.47 Å
Mg ×3 at 0.3333 0.6667 0.6667; neighbours 6 O at 2.23 Å
O ×6 at 0.3333 0.6667 0.9291; neighbours 3 Mg at 2.23 Å, 3 Sr at 2.47 Å
Volume 51.6 Å³ per formula unit, formation energy -2.880 eV/atom
Same arrangement of atoms: Zr2BN, CaZrN2, NaPrS2, AgSbTe2

---

### SrMg3O4
Space group Pm-3m (No. 221), 8 atoms in the conventional cell
Cell: a = 4.548 Å
Sr ×1 at 0.0000 0.0000 0.0000; neighbours 6 O at 2.27 Å
Mg ×3 at 0.0000 0.5000 0.5000; neighbours 6 O at 2.27 Å
O ×3 at 0.5000 0.0000 0.0000; neighbours 4 Mg at 2.27 Å, 2 Sr at 2.27 Å
O ×1 at 0.5000 0.5000 0.5000; neighbours 6 Mg at 2.27 Å
Volume 94.1 Å³ per formula unit, formation energy -2.728 eV/atom
Same arrangement of atoms: Mg3MnO4, Mg3CeO4, Mg3NbO4, Mg3BiO4

---

### SrMg3O4
Space group P4mm (No. 99), 8 atoms in the conventional cell
Cell: a = 3.161 Å, c = 9.391 Å
Sr ×1 at 0.5000 0.5000 0.0002; neighbours 6 O at 2.29–2.63 Å
Mg ×1 at 0.0000 0.0000 0.7333; neighbours 6 O at 2.02–2.24 Å
Mg ×1 at 0.5000 0.5000 0.5140; neighbours 6 O at 1.95–2.24 Å
Mg ×1 at 0.0000 0.0000 0.2987; neighbours 5 O at 1.93–2.24 Å
O ×1 at 0.5000 0.5000 0.2797; neighbours 5 Mg at 2.20–2.24 Å, 1 Sr at 2.63 Å
O ×1 at 0.0000 0.0000 0.9481; neighbours 1 Mg at 2.02 Å, 4 Sr at 2.29 Å
O ×1 at 0.5000 0.5000 0.7216; neighbours 5 Mg at 1.95–2.24 Å, 1 Sr at 2.62 Å
O ×1 at 0.0000 0.0000 0.5044; neighbours 6 Mg at 1.93–2.24 Å
Volume 93.9 Å³ per formula unit, formation energy -2.842 eV/atom

---

### Sr6MgTe8O22
Space group P1 (No. 1), 37 atoms in the conventional cell
Cell: a = 7.501 Å, b = 9.494 Å, c = 9.717 Å, α = 101.74 °, β = 106.22 °, γ = 105.36 °
Sr ×1 at 0.2963 0.0684 0.2999; neighbours 7 O at 2.41–3.03 Å
Sr ×1 at 0.7223 0.9451 0.8678; neighbours 9 O at 2.50–3.21 Å
Sr ×1 at 0.8326 0.0838 0.3226; neighbours 7 O at 2.47–2.90 Å
Sr ×1 at 0.1287 0.8941 0.6328; neighbours 8 O at 2.40–3.22 Å
Sr ×1 at 0.2813 0.5114 0.5954; neighbours 8 O at 2.44–3.20 Å
Sr ×1 at 0.6687 0.4574 0.3797; neighbours 8 O at 2.46–3.33 Å
Mg ×1 at 0.3101 0.0141 0.9762; neighbours 5 O at 1.97–2.11 Å
Te ×1 at 0.0750 0.3765 0.1978; neighbours 3 O at 1.85–1.91 Å
Te ×1 at 0.8506 0.6052 0.7517; neighbours 4 O at 1.86–2.43 Å
Te ×1 at 0.0524 0.2268 0.7797; neighbours 4 O at 1.85–2.10 Å
Te ×1 at 0.9086 0.7442 0.1833; neighbours 3 O at 1.87–1.89 Å
Te ×1 at 0.3775 0.7223 0.0067; neighbours 4 O at 1.85–2.32 Å
Te ×1 at 0.5678 0.2982 0.9852; neighbours 4 O at 1.88–2.43 Å
Te ×1 at 0.4901 0.7813 0.4375; neighbours 3 O at 1.86 Å
Te ×1 at 0.6084 0.2234 0.6365; neighbours 3 O at 1.95–2.37 Å
O ×1 at 0.9726 0.5398 0.6214; neighbours 1 Te at 1.86 Å, 3 Sr at 2.48–3.22 Å
O ×1 at 0.9645 0.4851 0.3096; neighbours 1 Te at 1.85 Å, 2 Sr at 2.46–3.02 Å
O ×1 at 0.3988 0.5671 0.3718; neighbours 1 Te at 1.87 Å, 2 Sr at 2.50–2.66 Å
O ×1 at 0.5918 0.4652 0.6172; neighbours 2 Te at 1.94–2.37 Å, 2 Sr at 2.44–2.52 Å
O ×1 at 0.8352 0.2072 0.0887; neighbours 2 Te at 1.91–2.43 Å, 2 Sr at 2.69–2.76 Å
O ×1 at 0.1820 0.7912 0.8795; neighbours 1 Mg at 1.97 Å, 2 Te at 1.98–2.43 Å, 1 Sr at 2.74 Å
O ×1 at 0.7584 0.0795 0.6725; neighbours 2 Te at 2.01–2.10 Å, 1 Sr at 2.53 Å
O ×1 at 0.2970 0.8127 0.2908; neighbours 1 Te at 1.86 Å, 1 Sr at 2.41 Å
O ×1 at 0.3885 0.7950 0.5923; neighbours 1 Te at 1.86 Å, 3 Sr at 2.47–2.88 Å
O ×1 at 0.6472 0.2139 0.4445; neighbours 1 Te at 1.95 Å, 3 Sr at 2.46–2.49 Å
O ×1 at 0.0905 0.1690 0.5998; neighbours 1 Te at 1.85 Å, 3 Sr at 2.65–3.20 Å
O ×1 at 0.9975 0.8845 0.3741; neighbours 1 Te at 1.87 Å, 3 Sr at 2.40–2.82 Å
O ×1 at 0.4595 0.2366 0.1272; neighbours 1 Te at 1.90 Å, 1 Mg at 2.11 Å, 2 Sr at 2.63–2.84 Å
O ×1 at 0.4980 0.6968 0.8662; neighbours 1 Te at 1.85 Å, 2 Sr at 2.50–2.62 Å
O ×1 at 0.5029 0.9356 0.1077; neighbours 1 Te at 1.90 Å, 1 Mg at 2.05 Å, 3 Sr at 2.56–3.21 Å
O ×1 at 0.4731 0.0957 0.8584; neighbours 1 Te at 1.88 Å, 1 Mg at 2.01 Å, 2 Sr at 2.63–2.77 Å
O ×1 at 0.9471 0.9092 0.1022; neighbours 1 Te at 1.88 Å, 3 Sr at 2.57–2.90 Å
O ×1 at 0.0849 0.0687 0.8622; neighbours 1 Te at 1.88 Å, 1 Mg at 2.00 Å, 2 Sr at 2.65–2.68 Å
O ×1 at 0.1612 0.2759 0.3367; neighbours 1 Te at 1.88 Å, 3 Sr at 2.45–2.74 Å
O ×1 at 0.8077 0.7627 0.6758; neighbours 1 Te at 1.86 Å, 3 Sr at 2.59–3.33 Å
O ×1 at 0.6427 0.6899 0.1723; neighbours 2 Te at 1.89–2.32 Å, 1 Sr at 3.29 Å
O ×1 at 0.3534 0.3520 0.8790; neighbours 2 Te at 1.91–2.08 Å
Volume 611.3 Å³ per formula unit, formation energy -2.002 eV/atom

---

### Sr6MgTe8O22
Space group P1 (No. 1), 37 atoms in the conventional cell
Cell: a = 7.735 Å, b = 9.606 Å, c = 9.744 Å, α = 102.46 °, β = 99.70 °, γ = 112.30 °
Sr ×1 at 0.7133 0.8464 0.9813; neighbours 7 O at 2.40–3.35 Å
Sr ×1 at 0.2918 0.1184 0.0557; neighbours 8 O at 2.47–2.88 Å
Sr ×1 at 0.1707 0.6641 0.9560; neighbours 7 O at 2.40–2.74 Å
Sr ×1 at 0.8504 0.3047 0.1242; neighbours 9 O at 2.53–3.12 Å
Sr ×1 at 0.6796 0.3938 0.4529; neighbours 8 O at 2.46–3.17 Å
Sr ×1 at 0.3048 0.6466 0.4811; neighbours 8 O at 2.47–3.25 Å
Mg ×1 at 0.7074 0.3891 0.8095; neighbours 4 O at 1.97–2.16 Å
Te ×1 at 0.9348 0.7667 0.6873; neighbours 3 O at 1.83–1.89 Å
Te ×1 at 0.0932 0.2217 0.3715; neighbours 3 O at 1.85–1.93 Å
Te ×1 at 0.9771 0.1950 0.8065; neighbours 3 O at 1.85–1.90 Å
Te ×1 at 0.0339 0.7852 0.2591; neighbours 4 O at 1.86–2.21 Å
Te ×1 at 0.5742 0.9702 0.3191; neighbours 4 O at 1.84–2.35 Å
Te ×1 at 0.4356 0.0570 0.6857; neighbours 3 O at 1.83–1.91 Å
Te ×1 at 0.5137 0.5446 0.1692; neighbours 3 O at 1.84–1.91 Å
Te ×1 at 0.3594 0.4191 0.7188; neighbours 2 O at 1.91–1.95 Å
O ×1 at 0.9924 0.3690 0.4140; neighbours 1 Te at 1.86 Å, 3 Sr at 2.60–2.69 Å
O ×1 at 0.9988 0.6714 0.5323; neighbours 1 Te at 1.83 Å, 2 Sr at 2.58–2.70 Å
O ×1 at 0.5824 0.6600 0.3635; neighbours 1 Te at 1.84 Å, 2 Sr at 2.57–3.17 Å
O ×1 at 0.4115 0.4470 0.5349; neighbours 1 Te at 1.95 Å, 2 Sr at 2.47–2.53 Å
O ×1 at 0.1744 0.8779 0.8260; neighbours 1 Te at 1.85 Å, 2 Sr at 2.58–2.63 Å
O ×1 at 0.8508 0.0640 0.2339; neighbours 2 Te at 1.93–2.35 Å, 2 Sr at 2.60–2.75 Å
O ×1 at 0.2400 0.2774 0.8981; neighbours 1 Te at 1.85 Å, 1 Sr at 2.47 Å
O ×1 at 0.7364 0.6554 0.1099; neighbours 2 Te at 1.91–2.21 Å, 1 Sr at 2.48 Å
O ×1 at 0.5948 0.3894 0.1909; neighbours 1 Te at 1.86 Å, 3 Sr at 2.51–2.62 Å
O ×1 at 0.3945 0.6282 0.8132; neighbours 1 Te at 1.91 Å, 3 Sr at 2.47–3.25 Å
O ×1 at 0.9495 0.3781 0.8967; neighbours 1 Te at 1.90 Å, 1 Mg at 1.97 Å, 2 Sr at 2.49–2.61 Å
O ×1 at 0.0642 0.6009 0.1978; neighbours 1 Te at 1.86 Å, 3 Sr at 2.55–2.90 Å
O ×1 at 0.5372 0.9122 0.6752; neighbours 1 Te at 1.83 Å, 2 Sr at 2.57–3.35 Å
O ×1 at 0.5354 0.1319 0.2674; neighbours 1 Te at 1.84 Å, 3 Sr at 2.46–3.12 Å
O ×1 at 0.4816 0.8266 0.1323; neighbours 1 Te at 1.86 Å, 2 Sr at 2.40–2.48 Å
O ×1 at 0.5606 0.1892 0.8815; neighbours 1 Te at 1.89 Å, 1 Mg at 2.16 Å, 2 Sr at 2.65–2.88 Å
O ×1 at 0.0742 0.8646 0.1027; neighbours 1 Te at 1.87 Å, 3 Sr at 2.56–2.77 Å
O ×1 at 0.9099 0.0872 0.9398; neighbours 1 Te at 1.85 Å, 3 Sr at 2.40–2.85 Å
O ×1 at 0.8456 0.5914 0.7591; neighbours 1 Te at 1.89 Å, 1 Mg at 2.04 Å, 2 Sr at 2.64–2.93 Å
O ×1 at 0.1950 0.2944 0.2282; neighbours 1 Te at 1.85 Å, 2 Sr at 2.53–2.73 Å
O ×1 at 0.3236 0.8881 0.3721; neighbours 2 Te at 2.00–2.06 Å, 1 Sr at 2.72 Å
O ×1 at 0.6128 0.2133 0.6215; neighbours 1 Te at 1.91 Å, 1 Mg at 2.00 Å, 1 Sr at 2.61 Å
Volume 628.5 Å³ per formula unit, formation energy -2.013 eV/atom


# Relaxed crystal structure (±3 kJ/mol per atom)

Sr6MgTe8O22
Space group P1 (No. 1), 37 atoms in the conventional cell
Cell: a = 7.523 Å, b = 9.340 Å, c = 9.669 Å, α = 98.52 °, β = 99.22 °, γ = 109.25 °
Sr ×1; neighbours 9 O at 2.50–3.24 Å
Sr ×1; neighbours 9 O at 2.51–3.00 Å
Sr ×1; neighbours 7 O at 2.47–2.94 Å
Sr ×1; neighbours 7 O at 2.40–3.04 Å
Sr ×1; neighbours 7 O at 2.47–3.01 Å
Sr ×1; neighbours 7 O at 2.50–3.33 Å
Mg ×1; neighbours 5 O at 1.90–2.33 Å
Te ×1; neighbours 4 O at 1.90–2.09 Å
Te ×1; neighbours 3 O at 1.86–1.88 Å
Te ×1; neighbours 2 O at 1.94 Å
Te ×1; neighbours 4 O at 1.85–2.14 Å
Te ×1; neighbours 3 O at 1.84–1.95 Å
Te ×1; neighbours 3 O at 1.87–1.91 Å
Te ×1; neighbours 3 O at 1.84–1.91 Å
Te ×1; neighbours 4 O at 1.83–2.13 Å
O ×1; neighbours 1 Te at 1.88 Å, 3 Sr at 2.61–3.04 Å
O ×1; neighbours 1 Te at 1.96 Å, 3 Sr at 2.61–2.94 Å
O ×1; neighbours 1 Te at 1.84 Å, 2 Sr at 2.53–2.59 Å
O ×1; neighbours 1 Te at 1.83 Å, 2 Sr at 2.47–2.59 Å
O ×1; neighbours 1 Te at 1.90 Å, 2 Sr at 2.51–2.59 Å
O ×1; neighbours 1 Te at 1.88 Å, 2 Sr at 2.55–2.57 Å
O ×1; neighbours 2 Te at 1.95–2.10 Å, 1 Sr at 3.00 Å
O ×1; neighbours 2 Te at 1.91–2.14 Å, 1 Sr at 2.58 Å
O ×1; neighbours 1 Te at 1.85 Å, 3 Sr at 2.43–3.01 Å
O ×1; neighbours 1 Te at 1.85 Å, 3 Sr at 2.48–3.33 Å
O ×1; neighbours 1 Te at 1.94 Å, 1 Mg at 2.10 Å, 2 Sr at 2.54–2.63 Å
O ×1; neighbours 1 Te at 1.85 Å, 2 Sr at 2.40–2.47 Å
O ×1; neighbours 1 Te at 1.87 Å, 1 Mg at 2.33 Å, 2 Sr at 2.50–3.24 Å
O ×1; neighbours 1 Te at 1.84 Å, 2 Sr at 2.54–2.69 Å
O ×1; neighbours 1 Te at 1.87 Å, 3 Sr at 2.52–2.70 Å
O ×1; neighbours 1 Te at 1.91 Å, 1 Mg at 2.16 Å, 3 Sr at 2.53–2.89 Å
O ×1; neighbours 1 Te at 1.85 Å, 2 Sr at 2.61–2.73 Å
O ×1; neighbours 1 Mg at 1.90 Å, 1 Te at 2.09 Å, 2 Sr at 2.50–2.61 Å
O ×1; neighbours 2 Te at 1.94–2.13 Å, 2 Sr at 2.63 Å
O ×1; neighbours 1 Te at 1.86 Å, 2 Sr at 2.51–2.59 Å
O ×1; neighbours 2 Te at 1.95–2.08 Å, 1 Sr at 2.74 Å
O ×1; neighbours 1 Te at 1.91 Å, 1 Mg at 2.04 Å, 1 Sr at 2.64 Å
Volume 618.2 Å³ per formula unit, formation energy −7161 kJ/mol